## L6Zn23, L = Gd, Dy, Ho, Er and Tm, space group Fm-3m (No. 225) (calculated, from a machine-learned potential, ±0.05 eV per atom)

compound  a (Å)   L–Zn distance (Å)  energy of formation (eV per formula unit)
Gd6Zn23   12.686  3.08               -9.12
Dy6Zn23   12.607  3.08               -9.25
Ho6Zn23   12.573  3.07               -9.23
Er6Zn23   12.548  3.06               -9.11
Tm6Zn23   12.528  3.05               -8.96


## J8CoIn3, J = Dy, Ho, Er, Tm and Lu, space group P6_3mc (No. 186) (±0.05 eV/atom)

compound: Dy8CoIn3, Ho8CoIn3, Er8CoIn3, Tm8CoIn3, Lu8CoIn3
a (Å): 10.308, 10.257, 10.213, 10.178, 10.088
c (Å): 6.834, 6.823, 6.814, 6.799, 6.791
volume per formula unit (Å³): 314.5, 310.8, 307.8, 305.0, 299.2
J–Co distance (Å): 2.69, 2.67, 2.66, 2.66, 2.66
energy of formation (eV/atom): -0.421, -0.427, -0.424, -0.424, -0.417


## DyT, T = Zn, Cd and Hg, space group Pm-3m (No. 221)

| compound | a (Å) | T–Dy distance (Å) | formation energy (eV/atom) |
| --- | --- | --- | --- |
| DyZn | 3.535 | 3.06 | -0.373 |
| DyCd | 3.695 | 3.20 | -0.366 |
| DyHg | 3.655 | 3.17 | -0.657 |


## DyZ2Si2, Z = Fe, Ru and Os, space group I4/mmm (No. 139)

compound  a (Å)  c (Å)  Z–Si distance (Å)  formation energy from the elements (eV/atom)
DyFe2Si2  3.931  9.659  2.28               -0.627
DyRu2Si2  4.155  9.451  2.36               -0.895
DyOs2Si2  4.142  9.594  2.38               -0.700